# Crystal structure (calculated, machine-learned potential, ±0.03 eV/atom)

KLaGeS4
Space group P2_1 (No. 4), 14 atoms in the conventional cell
Cell: a = 6.651 Å, b = 6.678 Å, c = 8.610 Å, β = 107.67 °
K ×2; neighbours 8 S at 3.21–3.59 Å
La ×2; neighbours 7 S at 2.90–3.10 Å
Ge ×2; neighbours 4 S at 2.18–2.22 Å
S ×2; neighbours 1 Ge at 2.21 Å, 2 La at 2.97–2.99 Å, 2 K at 3.31–3.38 Å
S ×2; neighbours 1 Ge at 2.18 Å, 1 La at 2.90 Å, 3 K at 3.21–3.59 Å
S ×2; neighbours 1 Ge at 2.20 Å, 2 La at 2.93–2.96 Å, 2 K at 3.29–3.46 Å
S ×2; neighbours 1 Ge at 2.22 Å, 2 La at 2.93–3.10 Å, 1 K at 3.23 Å
Volume 182.2 Å³ per formula unit, formation energy -1.519 eV/atom